## NaTi6O12 polymorphs (computed, ±3 kcal/mol)

A) P1, 206.7 Å³ per formula unit, energy above the lowest 0.0 kcal/mol; a = 5.854 Å, b = 5.899 Å, c = 7.048 Å, α = 78.0 °, β = 85.9 °, γ = 60.3 °
   Na: 7 O at 1.98–3.00 Å
   Ti: 6 O at 1.85–2.12 Å, 0 to 1 Ti at 2.81 Å
   O: 3 Ti at 1.85–2.12 Å, 0 to 1 Na at 1.98–3.00 Å

B) Pmn2_1, 216.3 Å³ per formula unit, energy above the lowest 5.8 kcal/mol; a = 8.888 Å, b = 9.294 Å, c = 5.238 Å
   Na: 7 O at 2.02–2.84 Å
   Ti: 6 O at 1.90–2.11 Å
   O: 3 Ti at 1.90–2.11 Å, 0 to 1 Na at 2.02–2.84 Å

---

## NaTi2P3O12 polymorphs

A) C2/c, 228.9 Å³ per formula unit, relative energy 12.6 kcal/mol; a = 14.864 Å, b = 8.522 Å, c = 8.728 Å, β = 124.1 °
   Na: 8 O at 2.35–2.59 Å
   Ti: 6 O at 1.86–2.01 Å
   P: 4 O at 1.52 Å
   O: 1 P at 1.52 Å, 1 Ti at 1.86–2.01 Å, 0 to 1 Na at 2.35–2.59 Å

B) R-3c, 225.0 Å³ per formula unit, relative energy 0.0 kcal/mol; a = 8.494 Å, c = 21.609 Å
   Na: 6 O at 2.42 Å
   Ti: 6 O at 1.89–1.97 Å
   P: 4 O at 1.52 Å
   O: 1 P at 1.52 Å, 1 Ti at 1.89–1.97 Å, 0 to 1 Na at 2.42 Å

C) P2_1, 218.0 Å³ per formula unit, relative energy 14.9 kcal/mol; a = 8.491 Å, b = 8.653 Å, c = 11.873 Å, β = 91.6 °
   Na: 6 to 9 O at 2.18–2.88 Å
   Ti: 6 O at 1.86–2.01 Å
   P: 4 O at 1.52–1.54 Å
   O: 1 P at 1.52–1.54 Å, 1 Ti at 1.86–2.01 Å, 0 to 1 Na at 2.18–2.88 Å

---

## Relaxed crystal structures (±0.7 kcal/mol per atom)

### NaTi2O4
Space group Pnma (No. 62), 28 atoms in the conventional cell
Cell: a = 9.228 Å, b = 2.926 Å, c = 10.701 Å
Na ×4 at 0.2439 0.2500 0.1532; neighbours 8 O at 2.36–2.56 Å
Ti ×4 at 0.4338 0.7500 0.8901; neighbours 6 O at 1.92–2.04 Å
Ti ×4 at 0.0817 0.2500 0.8957; neighbours 6 O at 1.98–2.01 Å
O ×4 at 0.4190 0.7500 0.0695; neighbours 3 Ti at 1.92–2.04 Å, 2 Na at 2.36 Å
O ×4 at 0.0216 0.7500 0.7811; neighbours 3 Ti at 1.99 Å, 2 Na at 2.55 Å
O ×4 at 0.1129 0.7500 0.0217; neighbours 3 Ti at 2.00 Å, 2 Na at 2.36 Å
O ×4 at 0.2889 0.2500 0.8478; neighbours 3 Ti at 1.98–2.03 Å, 2 Na at 2.56 Å
Volume 72.2 Å³ per formula unit, formation energy -485 kcal/mol

---

### Na4TiO4
Space group P-1 (No. 2), 18 atoms in the conventional cell
Cell: a = 5.726 Å, b = 5.738 Å, c = 8.648 Å, α = 81.72 °, β = 71.50 °, γ = 68.30 °
Na ×2 at 0.7418 0.2576 0.4884; neighbours 4 O at 2.29–2.35 Å
Na ×2 at 0.4440 0.7426 0.1014; neighbours 5 O at 2.35–2.52 Å
Na ×2 at 0.9796 0.2340 0.0644; neighbours 5 O at 2.35–2.50 Å
Na ×2 at 0.8906 0.7738 0.3158; neighbours 4 O at 2.30–2.36 Å
Ti ×2 at 0.6578 0.7801 0.7420; neighbours 4 O at 1.81–1.83 Å
O ×2 at 0.8637 0.9741 0.6951; neighbours 1 Ti at 1.83 Å, 5 Na at 2.33–2.50 Å
O ×2 at 0.6665 0.0284 0.1360; neighbours 1 Ti at 1.83 Å, 5 Na at 2.33–2.52 Å
O ×2 at 0.2054 0.4758 0.1234; neighbours 1 Ti at 1.83 Å, 5 Na at 2.35–2.41 Å
O ×2 at 0.3502 0.3421 0.4371; neighbours 1 Ti at 1.81 Å, 3 Na at 2.29–2.30 Å
Volume 125.1 Å³ per formula unit, formation energy -486 kcal/mol

---

### Na4Ti7O16
Space group Pm (No. 6), 27 atoms in the conventional cell
Cell: a = 5.441 Å, b = 5.952 Å, c = 9.311 Å, β = 90.14 °
Na ×1 at 0.4335 0.0000 0.9412; neighbours 7 O at 2.09–3.05 Å
Na ×1 at 0.4578 0.0000 0.6517; neighbours 6 O at 2.16–2.31 Å
Na ×2 at 0.9527 0.7587 0.5502; neighbours 7 O at 2.09–2.94 Å
Ti ×1 at 0.0630 0.5000 0.1357; neighbours 6 O at 1.89–2.06 Å
Ti ×1 at 0.0199 0.0000 0.1592; neighbours 6 O at 1.88–2.07 Å
Ti ×1 at 0.4519 0.5000 0.6445; neighbours 6 O at 1.90–2.14 Å
Ti ×2 at 0.5297 0.7508 0.3584; neighbours 6 O at 1.85–2.15 Å
Ti ×2 at 0.9376 0.7507 0.8634; neighbours 6 O at 1.84–2.11 Å
O ×1 at 0.1456 0.5000 0.7592; neighbours 3 Ti at 1.98–2.11 Å, 2 Na at 2.69 Å
O ×1 at 0.0955 0.0000 0.7666; neighbours 2 Ti at 1.94 Å, 4 Na at 2.24–2.59 Å
O ×2 at 0.1785 0.7536 0.0337; neighbours 3 Ti at 1.89–2.07 Å, 1 Na at 2.20 Å
O ×2 at 0.3313 0.2738 0.5187; neighbours 2 Ti at 1.85–1.90 Å, 2 Na at 2.09–2.16 Å
O ×1 at 0.3413 0.0000 0.2639; neighbours 3 Ti at 2.00 Å, 1 Na at 3.05 Å
O ×1 at 0.3655 0.5000 0.2561; neighbours 3 Ti at 1.98 Å
O ×2 at 0.6692 0.7213 0.7438; neighbours 2 Ti at 1.84–2.00 Å, 3 Na at 2.19–2.79 Å
O ×1 at 0.6949 0.5000 0.4641; neighbours 3 Ti at 2.00–2.14 Å, 2 Na at 2.23 Å
O ×1 at 0.6922 0.0000 0.4445; neighbours 2 Ti at 1.90 Å, 3 Na at 2.24–2.31 Å
O ×1 at 0.8117 0.0000 0.9810; neighbours 3 Ti at 1.97–2.01 Å, 1 Na at 2.09 Å
O ×1 at 0.8235 0.5000 0.9785; neighbours 3 Ti at 1.94–1.96 Å
O ×2 at 0.8656 0.7468 0.2382; neighbours 3 Ti at 1.88–2.15 Å, 1 Na at 2.94 Å
Volume 301.5 Å³ per formula unit, formation energy -1833 kcal/mol

---

### NaTi2O4
Space group Pnma (No. 62), 28 atoms in the conventional cell
Cell: a = 8.099 Å, b = 3.910 Å, c = 9.673 Å
Na ×4 at 0.0308 0.7500 0.3689; neighbours 7 O at 2.27–2.46 Å
Ti ×4 at 0.6278 0.2500 0.4781; neighbours 6 O at 1.97–2.07 Å, 3 Ti at 2.88 Å
Ti ×4 at 0.3240 0.2500 0.2713; neighbours 6 O at 1.83–2.17 Å, 1 Ti at 2.89 Å
O ×4 at 0.1722 0.2500 0.8154; neighbours 3 Ti at 2.00–2.03 Å, 2 Na at 2.42–2.46 Å
O ×4 at 0.8591 0.2500 0.4156; neighbours 2 Ti at 1.83–1.97 Å, 3 Na at 2.27–2.44 Å
O ×4 at 0.5915 0.2500 0.2758; neighbours 3 Ti at 1.94–2.17 Å, 2 Na at 2.45 Å
O ×4 at 0.3718 0.2500 0.4833; neighbours 4 Ti at 1.99–2.09 Å
Volume 76.6 Å³ per formula unit, formation energy -480 kcal/mol

---

## Isostructural Na2LTiP3O12, L = Al, Ga and In, Cc (No. 9)

compound      a (Å)   b (Å)  c (Å)  β (°)  volume per formula unit (Å³)  formation energy from the elements (kcal/mol)
Na2AlTiP3O12  14.743  8.439  8.599  124.2  221.2                         −1242
Na2GaTiP3O12  14.840  8.511  8.657  124.2  225.9                         −1165
Na2InTiP3O12  15.089  8.727  8.809  124.2  239.8                         −1142

---

## NiTiO3 polymorphs (±7 meV/atom)

1) R-3, 49.8 Å³ per formula unit, energy above the lowest 0 meV/atom
   Ti: 6 O at 1.86–2.09 Å
   Ni: 6 O at 2.04–2.09 Å
   O: 2 Ti at 1.86–2.09 Å, 2 Ni at 2.04–2.09 Å

2) P1, 49.8 Å³ per formula unit, energy above the lowest 14 meV/atom
   Ti: 6 O at 1.75–2.24 Å, 0 to 1 Ti at 2.81 Å
   Ni: 6 O at 1.95–2.27 Å
   O: 1 to 3 Ni at 1.95–2.27 Å, 1 to 3 Ti at 1.75–2.24 Å

3) P1, 49.8 Å³ per formula unit, energy above the lowest 17 meV/atom
   Ti: 6 O at 1.75–2.23 Å, 0 to 1 Ti at 2.81 Å
   Ni: 6 O at 1.96–2.26 Å
   O: 1 to 3 Ni at 1.96–2.26 Å, 1 to 3 Ti at 1.75–2.23 Å

4) P1, 49.7 Å³ per formula unit, energy above the lowest 14 meV/atom
   Ti: 6 O at 1.82–2.16 Å
   Ni: 6 O at 1.97–2.13 Å
   O: 1 to 3 Ti at 1.82–2.16 Å, 1 to 3 Ni at 1.97–2.13 Å

5) P1, 49.8 Å³ per formula unit, energy above the lowest 17 meV/atom
   Ti: 6 O at 1.82–2.19 Å
   Ni: 6 O at 1.98–2.16 Å
   O: 1 to 3 Ti at 1.82–2.19 Å, 1 to 3 Ni at 1.98–2.16 Å

6) R3c, 49.6 Å³ per formula unit, energy above the lowest 6 meV/atom
   Ti: 6 O at 1.85–2.12 Å
   Ni: 6 O at 2.03–2.08 Å
   O: 2 Ti at 1.85–2.12 Å, 2 Ni at 2.03–2.08 Å

---

## Ti3Ni polymorphs (±0.6 kcal/mol)

1) Pm-3m, 61.6 Å³ per formula unit, relative energy 6.2 kcal/mol; a = 3.949 Å
   Ti (0.500, 0.000, 0.000): 4 Ni at 2.79 Å, 14 Ti at 2.79–3.95 Å
   Ni (0.500, 0.500, 0.500): 12 Ti at 2.79 Å

2) P6_3/m, 62.3 Å³ per formula unit, relative energy 0.0 kcal/mol; a = 5.550 Å, c = 4.672 Å
   Ti (0.343, 0.106, 0.750): 4 Ni at 2.41–3.14 Å, 10 Ti at 2.76–3.45 Å
   Ni (0.333, 0.667, 0.750): 12 Ti at 2.41–3.14 Å

---

## TiNi polymorphs (±0.3 kcal/mol)

1) P-3, 27.1 Å³ per formula unit, relative energy 1.0 kcal/mol
   Ti: 8 Ni at 2.50–2.65 Å, 6 Ti at 3.07 Å
   Ti: 8 Ni at 2.42–2.89 Å, 6 Ti at 2.85–3.22 Å
   Ti: 8 Ni at 2.52–2.72 Å, 6 Ti at 2.85–3.22 Å
   Ni: 8 Ti at 2.59–2.65 Å, 6 Ni at 3.04 Å
   Ni: 8 Ti at 2.42–2.89 Å, 3 Ni at 2.74 Å
   Ni: 8 Ti at 2.50–2.72 Å, 5 Ni at 2.74–3.04 Å
2) I4/mmm, 27.1 Å³ per formula unit, relative energy 1.5 kcal/mol
   Ti: 8 Ni at 2.56–2.64 Å, 6 Ti at 2.74–3.08 Å
   Ti: 8 Ni at 2.60 Å, 6 Ti at 2.91–3.06 Å
   Ti: 8 Ni at 2.62 Å, 6 Ti at 2.91–3.05 Å
   Ti: 6 Ti at 2.74–3.05 Å, 8 Ni at 2.75 Å
   Ti: 8 Ni at 2.48 Å, 6 Ti at 3.05–3.08 Å
   Ni: 8 Ti at 2.48–2.75 Å, 4 Ni at 2.82–2.95 Å
3) P31m, 27.1 Å³ per formula unit, relative energy 1.0 kcal/mol
   Ti: 8 Ni at 2.46–2.86 Å, 6 Ti at 2.92–3.20 Å
   Ti: 8 Ni at 2.43–2.90 Å, 6 Ti at 2.84–3.25 Å
   Ti: 8 Ni at 2.50–2.76 Å, 6 Ti at 2.84–3.20 Å
   Ti: 8 Ni at 2.50–2.76 Å, 6 Ti at 2.91–3.25 Å
   Ni: 8 Ti at 2.46–2.86 Å, 3 Ni at 2.79 Å
   Ni: 8 Ti at 2.43–2.90 Å, 3 Ni at 2.71 Å
   Ni: 8 Ti at 2.47–2.76 Å, 4 Ni at 2.71–2.86 Å
   Ni: 8 Ti at 2.53–2.71 Å, 5 Ni at 2.79–2.86 Å
4) P2_1/m, 27.4 Å³ per formula unit, relative energy 0.0 kcal/mol
   Ti: 8 Ni at 2.52–3.48 Å, 8 Ti at 2.92–3.44 Å
   Ni: 8 Ti at 2.52–3.48 Å, 4 Ni at 2.57–2.92 Å

---

## Li4Ni3TiO8 polymorphs (±7 meV/atom)

a) P1, 137.3 Å³ per formula unit, relative energy 3 meV/atom
   Li: 6 O at 1.98–2.38 Å
   Ti: 6 O at 1.90–2.07 Å
   Ni: 6 O at 1.87–2.14 Å
   O: 2 to 3 Ni at 1.87–2.14 Å, 3 Li at 1.98–2.38 Å, 0 to 1 Ti at 1.90–2.07 Å

b) C2/m, 137.0 Å³ per formula unit, relative energy 0 meV/atom
   Li: 6 O at 2.01–2.24 Å
   Ti: 6 O at 1.92–1.98 Å
   Ni: 6 O at 1.90–2.13 Å
   O: 2 to 3 Ni at 1.90–2.13 Å, 0 to 1 Ti at 1.92–1.98 Å, 3 Li at 2.01–2.24 Å

c) P1, 137.2 Å³ per formula unit, relative energy 2 meV/atom
   Li: 6 O at 1.99–2.30 Å
   Ti: 6 O at 1.88–2.08 Å
   Ni: 6 O at 1.88–2.12 Å
   O: 2 to 3 Ni at 1.88–2.12 Å, 3 Li at 1.99–2.30 Å, 0 to 1 Ti at 1.88–2.08 Å

d) P-1, 137.0 Å³ per formula unit, relative energy 2 meV/atom
   Li: 6 O at 1.99–2.25 Å
   Ti: 6 O at 1.92–1.99 Å
   Ni: 6 O at 1.89–2.13 Å
   O: 2 to 3 Ni at 1.89–2.13 Å, 3 Li at 1.99–2.25 Å, 0 to 1 Ti at 1.92–1.99 Å

---

## Li2Ni2TiO5 polymorphs

A) C2, 86.3 Å³ per formula unit, energy above the lowest 11 meV/atom
   Li: 6 O at 2.00–2.19 Å
   Ti: 6 O at 1.91–2.11 Å
   Ni: 6 O at 2.03–2.18 Å
   O: 1 to 2 Ti at 1.91–2.11 Å, 1 to 4 Ni at 2.03–2.18 Å, 1 to 3 Li at 2.00–2.19 Å
B) C2/c, 85.9 Å³ per formula unit, energy above the lowest 11 meV/atom
   Li: 6 O at 2.02–2.15 Å
   Ti: 6 O at 1.92–2.10 Å
   Ni: 6 O at 2.02–2.13 Å
   O: 2 to 3 Li at 2.02–2.15 Å, 2 to 3 Ni at 2.02–2.13 Å, 1 to 2 Ti at 1.92–2.10 Å
C) C2, 86.9 Å³ per formula unit, energy above the lowest 0 meV/atom
   Li: 6 O at 2.01–2.28 Å
   Ti: 6 O at 1.92–2.04 Å
   Ni: 6 O at 2.02–2.13 Å
   O: 1 to 2 Ti at 1.92–2.04 Å, 2 to 3 Li at 2.01–2.28 Å, 1 to 3 Ni at 2.02–2.13 Å

---

## Li3Ni2TiO6 polymorphs (±1.9 kcal/mol)

a) P-1, 103.9 Å³ per formula unit, energy above the lowest 0.0 kcal/mol
   Li: 6 O at 1.99–2.24 Å
   Ti: 6 O at 1.95–1.98 Å, 2 Ti at 2.89 Å
   Ni: 6 O at 1.88–2.20 Å
   O: 1 to 3 Ni at 1.88–2.20 Å, 0 to 2 Ti at 1.95–1.98 Å, 3 Li at 1.99–2.24 Å
b) P1, 104.2 Å³ per formula unit, energy above the lowest 0.1 kcal/mol
   Li: 6 O at 1.99–2.24 Å
   Ti: 6 O at 1.86–2.04 Å
   Ni: 6 O at 1.88–2.14 Å
   O: 0 to 2 Ti at 1.86–2.04 Å, 3 Li at 1.99–2.24 Å, 1 to 3 Ni at 1.88–2.14 Å